Crystal structures (computed, from a machine-learned potential, ±0.03 eV per atom)

TlGaF6
Space group R-3 (No. 148), 24 atoms in the conventional cell
Cell: a = 5.069 Å, c = 14.024 Å
Tl ×3 at 0.6667 0.3333 0.3333; neighbours 6 F at 2.14 Å
Ga ×3 at 0.3333 0.6667 0.1667; neighbours 6 F at 1.88 Å
F ×18 at 0.3238 0.3601 0.0888; neighbours 1 Ga at 1.88 Å, 1 Tl at 2.14 Å
Volume 104.0 Å³ per formula unit, formation energy -19.25 eV per formula unit

GdF3
Space group Fm-3m (No. 225), 16 atoms in the conventional cell
Cell: a = 5.562 Å
Gd ×4 at 0.0000 0.0000 0.0000; neighbours 14 F at 2.41–2.78 Å
F ×8 at 0.7500 0.2500 0.7500; neighbours 4 Gd at 2.41 Å
F ×4 at 0.0000 0.5000 0.0000; neighbours 6 Gd at 2.78 Å
Volume 43.0 Å³ per formula unit